# Crystal structures (calculated, ±3 kJ/mol per atom)

### SrCaLaSbO6
Space group P-1 (No. 2), 20 atoms in the conventional cell
Cell: a = 5.772 Å, b = 5.991 Å, c = 8.319 Å, α = 90.08 °, β = 90.38 °, γ = 90.08 °
Sr ×2; neighbours 8 O at 2.48–3.03 Å
Ca ×2; neighbours 8 O at 2.35–3.07 Å
La ×1; neighbours 6 O at 2.36–2.38 Å
La ×1; neighbours 6 O at 2.33–2.41 Å
Sb ×1; neighbours 6 O at 1.98–2.00 Å
Sb ×1; neighbours 6 O at 1.97–2.01 Å
O ×2; neighbours 1 Sb at 1.98 Å, 1 La at 2.36 Å, 2 Ca at 2.39–3.01 Å, 1 Sr at 2.75 Å
O ×2; neighbours 1 Sb at 1.97 Å, 1 La at 2.33 Å, 2 Sr at 2.48–2.83 Å, 1 Ca at 2.89 Å
O ×2; neighbours 1 Sb at 1.99 Å, 1 La at 2.38 Å, 2 Sr at 2.49–3.03 Å, 1 Ca at 2.69 Å
O ×2; neighbours 1 Sb at 2.01 Å, 2 Ca at 2.39–3.07 Å, 1 La at 2.41 Å, 1 Sr at 2.73 Å
O ×2; neighbours 1 Sb at 2.00 Å, 1 Ca at 2.35 Å, 1 La at 2.41 Å, 1 Sr at 2.59 Å
O ×2; neighbours 1 Sb at 1.99 Å, 1 La at 2.38 Å, 1 Ca at 2.43 Å, 1 Sr at 2.51 Å
Volume 143.9 Å³ per formula unit, formation energy -2820 kJ/mol

### Ca2La4Ti5O18
Space group P-1 (No. 2), 29 atoms in the conventional cell
Cell: a = 5.492 Å, b = 5.492 Å, c = 13.455 Å, α = 78.27 °, β = 78.23 °, γ = 60.01 °
Ca ×2; neighbours 12 O at 2.38–3.11 Å
La ×2; neighbours 12 O at 2.44–3.06 Å
La ×2; neighbours 12 O at 2.42–3.10 Å
Ti ×1; neighbours 6 O at 1.95 Å
Ti ×2; neighbours 6 O at 1.85–2.08 Å
Ti ×2; neighbours 6 O at 1.93–1.97 Å
O ×2; neighbours 2 Ti at 1.93–2.08 Å, 3 La at 2.45–3.05 Å, 1 Ca at 2.63 Å
O ×2; neighbours 2 Ti at 1.93–2.08 Å, 3 La at 2.44–3.06 Å, 1 Ca at 2.66 Å
O ×2; neighbours 2 Ti at 1.93–2.08 Å, 3 La at 2.45–3.05 Å, 1 Ca at 2.66 Å
O ×2; neighbours 2 Ti at 1.95–1.97 Å, 3 Ca at 2.38–3.11 Å, 1 La at 2.78 Å
O ×2; neighbours 2 Ti at 1.95 Å, 3 Ca at 2.38–3.11 Å, 1 La at 2.81 Å
O ×2; neighbours 2 Ti at 1.95 Å, 3 Ca at 2.38–3.11 Å, 1 La at 2.81 Å
O ×2; neighbours 1 Ti at 1.85 Å, 4 La at 2.42–3.10 Å
O ×2; neighbours 1 Ti at 1.85 Å, 4 La at 2.42–3.10 Å
O ×2; neighbours 1 Ti at 1.85 Å, 4 La at 2.42–3.10 Å
Volume 341.6 Å³ per formula unit, formation energy -10023 kJ/mol